Crystal structures (calculated, ±5 kJ/mol per atom)

### Ca2LaSbO6
Space group P4/mnc (No. 128), 20 atoms in the conventional cell
Cell: a = 5.825 Å, c = 8.460 Å
Ca ×4 at 0.5000 0.0000 0.7500
La ×2 at 0.5000 0.5000 0.5000
Sb ×2 at 0.5000 0.5000 0.0000
O ×4 at 0.5000 0.5000 0.7687
O ×8 at 0.6910 0.1408 0.5000
Volume 143.5 Å³ per formula unit, formation energy -2705 kJ/mol
Same arrangement of atoms: Ca2BiSbO6, Ca2YBiO6

### Rb3H12B12Cl
Space group R-3m (No. 166), 84 atoms in the conventional cell
Cell: a = 9.930 Å, c = 11.200 Å
Rb ×9 at 0.8333 0.6667 0.6667
B ×18 at 0.4740 0.2370 0.3619
B ×18 at 0.9406 0.0594 0.1195
H ×18 at 0.1690 0.8310 0.6158
H ×18 at 0.1011 0.8989 0.7959
Cl ×3 at 0.0000 0.0000 0.5000
Volume 318.8 Å³ per formula unit, formation energy -1423 kJ/mol
Same arrangement of atoms: Rb3H12B12I, Rb3H12B12Br

### Ti2TcRh
Space group Fm-3m (No. 225), 16 atoms in the conventional cell
Cell: a = 6.155 Å
Ti ×8 at 0.2500 0.2500 0.7500
Tc ×4 at 0.0000 0.0000 0.5000
Rh ×4 at 0.5000 0.0000 0.5000
Volume 58.3 Å³ per formula unit, formation energy -284 kJ/mol
Same arrangement of atoms: LiNiGa2, ZrAu2Zn, Ru2ZnGe, MgSmAg2